## Isostructural A3AlC, A = Ti, Mn, Fe, Co and Ni, Pm-3m (No. 221) (calculated, from a machine-learned potential, ±5 kJ/mol per atom)

Ti3AlC: a 4.166 Å; volume per formula unit 72.3 Å³; formation energy −302 kJ/mol. Mn3AlC: a 3.831 Å; volume per formula unit 56.2 Å³; formation energy −80 kJ/mol. Fe3AlC: a 3.754 Å; volume per formula unit 52.9 Å³; formation energy −40 kJ/mol. Co3AlC: a 3.724 Å; volume per formula unit 51.6 Å³; formation energy −95 kJ/mol. Ni3AlC: a 3.760 Å; volume per formula unit 53.2 Å³; formation energy −89 kJ/mol.

## Isostructural E3InN, E = La, Pr, Nd, Tb, Ho, Er and Tm, Pm-3m (No. 221) (±0.05 eV/atom)

| compound | a (Å) | E–N distance (Å) | formation energy (eV/atom) |
| --- | --- | --- | --- |
| La3InN | 5.112 | 2.56 | -0.928 |
| Pr3InN | 4.984 | 2.49 | -0.990 |
| Nd3InN | 4.951 | 2.48 | -1.003 |
| Tb3InN | 4.805 | 2.40 | -1.094 |
| Ho3InN | 4.745 | 2.37 | -1.121 |
| Er3InN | 4.723 | 2.36 | -1.127 |
| Tm3InN | 4.700 | 2.35 | -1.128 |

## Isostructural Z3InN, Z = Sc, Ti, Co and Ni, Pm-3m (No. 221) (±0.05 eV per atom)

- Sc3InN: a 4.434 Å, volume per formula unit 87.2 Å³, formation energy from the elements −6.04 eV per formula unit
- Ti3InN: a 4.174 Å, volume per formula unit 72.7 Å³, formation energy from the elements −4.70 eV per formula unit
- Co3InN: a 3.831 Å, volume per formula unit 56.2 Å³, formation energy from the elements −0.44 eV per formula unit
- Ni3InN: a 3.840 Å, volume per formula unit 56.6 Å³, formation energy from the elements −0.91 eV per formula unit